## Crystal structures (calculated, ±0.05 eV per atom)

SrCuH4C4O8
Space group P-1 (No. 2), 36 atoms in the conventional cell
Cell: a = 6.546 Å, b = 7.795 Å, c = 8.209 Å, α = 98.64 °, β = 92.86 °, γ = 106.38 °
Sr ×2 at 0.0154 0.7804 0.1365; neighbours 9 O at 2.49–2.87 Å
Cu ×2 at 0.5190 0.7184 0.4841; neighbours 2 O at 1.87–1.90 Å, 2 C at 1.87–1.90 Å
H ×2 at 0.6362 0.8781 0.2229; neighbours 1 O at 0.99 Å
H ×2 at 0.3818 0.6115 0.1308; neighbours 1 O at 1.00 Å
H ×2 at 0.8087 0.6084 0.5857; neighbours 1 C at 1.09 Å
H ×2 at 0.2049 0.8064 0.5712; neighbours 1 C at 1.09 Å
C ×2 at 0.6817 0.6522 0.6438; neighbours 1 H at 1.09 Å, 1 C at 1.48 Å, 1 Cu at 1.87 Å
C ×2 at 0.3063 0.7380 0.6285; neighbours 1 H at 1.09 Å, 1 C at 1.43 Å, 1 O at 1.59 Å, 1 Cu at 1.90 Å
C ×2 at 0.7329 0.7230 0.8233; neighbours 2 O at 1.26 Å, 1 C at 1.48 Å
C ×2 at 0.2301 0.6719 0.7746; neighbours 2 O at 1.21–1.30 Å, 1 C at 1.43 Å
O ×2 at 0.7686 0.9123 0.2987; neighbours 1 H at 0.99 Å, 1 O at 1.47 Å, 1 Sr at 2.49 Å
O ×2 at 0.3899 0.7425 0.1582; neighbours 1 H at 1.00 Å, 1 O at 1.47 Å, 1 Sr at 2.55 Å
O ×2 at 0.6779 0.2417 0.6735; neighbours 1 O at 1.47 Å, 1 Cu at 1.90 Å, 1 Sr at 2.54 Å
O ×2 at 0.2514 0.2620 0.6456; neighbours 1 O at 1.47 Å, 1 Cu at 1.87 Å, 1 Sr at 2.55 Å
O ×2 at 0.8896 0.4308 0.1519; neighbours 1 C at 1.21 Å, 2 Sr at 2.64–2.87 Å
O ×2 at 0.1613 0.1133 0.1285; neighbours 1 C at 1.26 Å, 2 Sr at 2.51–2.75 Å
O ×2 at 0.6837 0.6120 0.9223; neighbours 1 C at 1.26 Å, 1 Sr at 2.62 Å
O ×2 at 0.3664 0.8328 0.8176; neighbours 2 C at 1.30–1.59 Å
Volume 197.7 Å³ per formula unit, formation energy -11.72 eV per formula unit

---

VH5PNO6
Space group Pca2_1 (No. 29), 56 atoms in the conventional cell
Cell: a = 6.810 Å, b = 8.674 Å, c = 9.175 Å
V ×4 at 0.4682 0.0201 0.0370; neighbours 5 O at 1.59–1.97 Å
P ×4 at 0.1805 0.3038 0.9706; neighbours 4 O at 1.50–1.57 Å
H ×4 at 0.8705 0.3238 0.7701; neighbours 1 N at 1.03 Å
H ×4 at 0.6581 0.4024 0.8177; neighbours 1 N at 1.03 Å
H ×4 at 0.8012 0.2134 0.3470; neighbours 1 N at 1.03 Å
H ×4 at 0.6609 0.2793 0.6778; neighbours 1 N at 1.03 Å
H ×4 at 0.2725 0.4014 0.1782; neighbours 1 O at 1.00 Å
N ×4 at 0.7219 0.3039 0.7772; neighbours 4 H at 1.03 Å
O ×4 at 0.2039 0.9465 0.9835; neighbours 2 V at 1.70–1.97 Å
O ×4 at 0.0138 0.2016 0.0302; neighbours 1 P at 1.54 Å, 1 V at 1.95 Å
O ×4 at 0.3717 0.2101 0.9580; neighbours 1 P at 1.54 Å, 1 V at 1.92 Å
O ×4 at 0.2134 0.4359 0.0841; neighbours 1 H at 1.00 Å, 1 P at 1.57 Å
O ×4 at 0.4636 0.0454 0.2088; neighbours 1 V at 1.59 Å
O ×4 at 0.1228 0.3806 0.8304; neighbours 1 P at 1.50 Å
Volume 135.5 Å³ per formula unit, formation energy -22.47 eV per formula unit

---

MnH8C2N2S2O4
Space group P2_1/c (No. 14), 38 atoms in the conventional cell
Cell: a = 7.769 Å, b = 9.271 Å, c = 7.245 Å, β = 112.43 °
Mn ×2 at 0.0000 0.5000 0.0000; neighbours 2 N at 2.14 Å, 4 O at 2.17–2.27 Å
H ×4 at 0.3307 0.1254 0.5379; neighbours 1 O at 0.98 Å
H ×4 at 0.2531 0.4391 0.8276; neighbours 1 O at 0.98 Å
H ×4 at 0.2090 0.0418 0.9008; neighbours 1 O at 0.97 Å
H ×4 at 0.1304 0.1945 0.8286; neighbours 1 O at 0.97 Å
C ×4 at 0.2813 0.7194 0.6424; neighbours 1 N at 1.17 Å, 1 S at 1.65 Å
S ×4 at 0.4149 0.5757 0.6828; neighbours 1 C at 1.65 Å
N ×4 at 0.1863 0.8217 0.6099; neighbours 1 C at 1.17 Å, 1 Mn at 2.14 Å
O ×4 at 0.2160 0.3809 0.9188; neighbours 2 H at 0.98 Å, 1 Mn at 2.27 Å
O ×4 at 0.1081 0.0924 0.7980; neighbours 2 H at 0.97 Å, 1 Mn at 2.17 Å
Volume 241.2 Å³ per formula unit, formation energy -14.02 eV per formula unit

---

LiTiS2
Space group R-3m (No. 166), 12 atoms in the conventional cell
Cell: a = 3.456 Å, c = 18.212 Å
Li ×3 at 0.3333 0.6667 0.1667; neighbours 6 S at 2.55 Å
Ti ×3 at 0.6667 0.3333 0.3333; neighbours 6 S at 2.47 Å
S ×6 at 0.6667 0.3333 0.0797; neighbours 3 Ti at 2.47 Å, 3 Li at 2.55 Å
Volume 62.8 Å³ per formula unit, formation energy -6.41 eV per formula unit

---

## Crystal structures (±0.7 kcal/mol per atom)

### Gd3OsO7
Space group Pna2_1 (No. 33), 88 atoms in the conventional cell
Cell: a = 14.648 Å, b = 7.348 Å, c = 10.594 Å
Gd ×4 at 0.9718 0.2514 0.9474; neighbours 7 O at 2.21–2.47 Å
Gd ×4 at 0.3612 0.5017 0.6889; neighbours 7 O at 2.32–2.50 Å
Gd ×4 at 0.6103 0.9981 0.1710; neighbours 7 O at 2.28–2.53 Å
Gd ×4 at 0.0223 0.7654 0.8985; neighbours 8 O at 2.25–2.84 Å
Gd ×4 at 0.2219 0.2423 0.9114; neighbours 7 O at 2.22–2.48 Å
Gd ×4 at 0.7278 0.2582 0.4606; neighbours 8 O at 2.26–2.85 Å
Os ×4 at 0.6264 0.5029 0.6779; neighbours 6 O at 1.92–1.99 Å
Os ×4 at 0.8750 0.5023 0.1805; neighbours 6 O at 1.95–1.99 Å
O ×4 at 0.9684 0.5429 0.0510; neighbours 1 Os at 1.96 Å, 3 Gd at 2.41–2.46 Å
O ×4 at 0.5800 0.7519 0.6696; neighbours 2 Os at 1.95 Å, 2 Gd at 2.47–2.57 Å
O ×4 at 0.9867 0.9581 0.2780; neighbours 1 Os at 1.99 Å, 3 Gd at 2.40–2.44 Å
O ×4 at 0.6299 0.7417 0.0504; neighbours 4 Gd at 2.25–2.32 Å
O ×4 at 0.1708 0.2476 0.6883; neighbours 2 Os at 1.96 Å, 2 Gd at 2.48–2.55 Å
O ×4 at 0.8129 0.0521 0.3353; neighbours 1 Os at 1.92 Å, 3 Gd at 2.36–2.84 Å
O ×4 at 0.2200 0.5348 0.8119; neighbours 1 Os at 1.99 Å, 3 Gd at 2.32–2.46 Å
O ×4 at 0.7216 0.9663 0.5557; neighbours 1 Os at 1.95 Å, 3 Gd at 2.32–2.50 Å
O ×4 at 0.7611 0.0427 0.0764; neighbours 1 Os at 1.99 Å, 3 Gd at 2.42–2.45 Å
O ×4 at 0.8554 0.2675 0.8131; neighbours 4 Gd at 2.22–2.38 Å
O ×4 at 0.4343 0.5429 0.0168; neighbours 1 Os at 1.95 Å, 3 Gd at 2.28–2.85 Å
O ×4 at 0.8801 0.7341 0.8097; neighbours 4 Gd at 2.26–2.34 Å
O ×4 at 0.5301 0.0333 0.8082; neighbours 1 Os at 1.95 Å, 3 Gd at 2.33–2.53 Å
O ×4 at 0.3954 0.7305 0.5457; neighbours 4 Gd at 2.21–2.40 Å
Volume 142.5 Å³ per formula unit, formation energy -764 kcal/mol

### TlZnPO4
Space group P2_1 (No. 4), 28 atoms in the conventional cell
Cell: a = 8.700 Å, b = 5.457 Å, c = 8.754 Å, β = 90.95 °
Tl ×2 at 0.9964 0.5130 0.6791; neighbours 5 O at 2.73–2.95 Å
Tl ×2 at 0.4971 0.4893 0.8122; neighbours 7 O at 2.72–3.06 Å
Zn ×2 at 0.8290 0.4753 0.0734; neighbours 4 O at 1.93–1.97 Å
Zn ×2 at 0.3260 0.5020 0.4016; neighbours 4 O at 1.94 Å
P ×2 at 0.1935 0.4792 0.0675; neighbours 4 O at 1.53 Å
P ×2 at 0.6919 0.5020 0.4002; neighbours 4 O at 1.54 Å
O ×2 at 0.8216 0.9239 0.7616; neighbours 1 P at 1.53 Å, 1 Zn at 1.95 Å, 1 Tl at 2.81 Å
O ×2 at 0.2732 0.2716 0.5609; neighbours 1 P at 1.54 Å, 1 Zn at 1.94 Å, 1 Tl at 2.95 Å
O ×2 at 0.2821 0.2706 0.9887; neighbours 1 P at 1.54 Å, 1 Zn at 1.95 Å, 2 Tl at 2.72–3.00 Å
O ×2 at 0.1859 0.9091 0.7112; neighbours 1 P at 1.54 Å, 1 Zn at 1.93 Å, 1 Tl at 2.73 Å
O ×2 at 0.7022 0.3464 0.5462; neighbours 1 P at 1.54 Å, 1 Zn at 1.95 Å, 2 Tl at 2.94–3.06 Å
O ×2 at 0.2822 0.7198 0.0425; neighbours 1 P at 1.54 Å, 1 Zn at 1.97 Å, 2 Tl at 2.72–3.04 Å
O ×2 at 0.5326 0.4814 0.3230; neighbours 1 P at 1.54 Å, 1 Zn at 1.94 Å, 2 Tl at 2.94–3.02 Å
O ×2 at 0.9659 0.0044 0.0089; neighbours 1 P at 1.54 Å, 1 Zn at 1.94 Å, 1 Tl at 2.75 Å
Volume 103.9 Å³ per formula unit, formation energy -338 kcal/mol

### MgMo2W2Te2Se4S2
Space group Cm (No. 8), 26 atoms in the conventional cell
Cell: a = 5.706 Å, b = 3.294 Å, c = 40.339 Å, β = 92.61 °
Mg ×2 at 0.5863 0.5000 0.6201; neighbours 2 Se at 2.82–2.88 Å
Te ×2 at 0.5227 0.0000 0.9497; neighbours 3 Mo at 2.68 Å, 6 Te at 3.29 Å
Te ×2 at 0.4926 0.0000 0.8561; neighbours 3 Mo at 2.68 Å, 6 Te at 3.29 Å
Mo ×2 at 0.6743 0.5000 0.9030; neighbours 6 Te at 2.68 Å, 6 Mo at 3.29 Å
Mo ×2 at 0.7149 0.0000 0.5089; neighbours 6 Se at 2.52 Å
W ×2 at 0.9544 0.5000 0.7331; neighbours 6 Se at 2.53 Å
W ×2 at 0.4972 0.5000 0.3537; neighbours 6 S at 2.44 Å
Se ×2 at 0.6077 0.5000 0.6917; neighbours 3 W at 2.53 Å, 1 Mg at 2.88 Å
Se ×2 at 0.5615 0.5000 0.5502; neighbours 3 Mo at 2.53 Å, 1 Mg at 2.82 Å
Se ×2 at 0.5349 0.5000 0.4677; neighbours 3 Mo at 2.52 Å
Se ×2 at 0.6343 0.5000 0.7745; neighbours 3 W at 2.53 Å
S ×2 at 0.6517 0.0000 0.3159; neighbours 3 W at 2.44 Å
S ×2 at 0.6761 0.0000 0.3915; neighbours 3 W at 2.44 Å
Volume 378.7 Å³ per formula unit, formation energy -160 kcal/mol

### Li2VO3F
Space group P1 (No. 1), 28 atoms in the conventional cell
Cell: a = 7.002 Å, b = 7.051 Å, c = 7.053 Å, α = 109.76 °, β = 110.62 °, γ = 107.86 °
Li ×1 at 0.7497 0.7400 0.7484; neighbours 5 O at 1.92–2.29 Å, 1 F at 2.06 Å
Li ×1 at 0.5064 0.2345 0.5166; neighbours 3 F at 1.96 Å, 3 O at 1.97–2.28 Å
Li ×1 at 0.5187 0.5492 0.2464; neighbours 6 O at 1.96–2.40 Å
Li ×1 at 0.2557 0.2552 0.7497; neighbours 1 F at 2.00 Å, 5 O at 2.02–2.19 Å
Li ×1 at 0.2725 0.7760 0.2295; neighbours 1 F at 1.92 Å, 4 O at 2.01–2.18 Å
Li ×1 at 0.5091 0.0051 0.7391; neighbours 1 F at 1.90 Å, 5 O at 2.04–2.21 Å
Li ×1 at 0.0084 0.7867 0.5240; neighbours 5 O at 1.93–2.19 Å, 1 F at 2.17 Å
Li ×1 at 0.9843 0.5009 0.7742; neighbours 5 O at 1.94–2.35 Å, 1 F at 1.99 Å
V ×1 at 0.0327 0.2245 0.9879; neighbours 4 O at 1.65–1.99 Å, 2 F at 2.09–2.40 Å
V ×1 at 0.7132 0.2496 0.2400; neighbours 4 O at 1.64–2.14 Å, 2 F at 1.84–2.10 Å
V ×1 at 0.2641 0.5345 0.5406; neighbours 4 O at 1.63–2.21 Å, 2 F at 1.87–2.02 Å
V ×1 at 0.9808 0.9519 0.2435; neighbours 6 O at 1.65–2.31 Å
O ×1 at 0.0227 0.2702 0.4756; neighbours 3 V at 1.87–2.14 Å, 2 Li at 2.11–2.35 Å
O ×1 at 0.7729 0.7864 0.2644; neighbours 1 V at 1.65 Å, 2 Li at 1.96–1.98 Å
O ×1 at 0.7847 0.0509 0.0333; neighbours 3 V at 1.98–2.10 Å, 2 Li at 2.12–2.29 Å
O ×1 at 0.5274 0.2536 0.0234; neighbours 1 V at 1.64 Å, 3 Li at 2.10–2.19 Å
O ×1 at 0.7549 0.4738 0.4758; neighbours 1 V at 1.72 Å, 5 Li at 2.05–2.21 Å
O ×1 at 0.4578 0.7062 0.4957; neighbours 1 V at 1.72 Å, 4 Li at 2.00–2.18 Å
O ×1 at 0.2455 0.7274 0.7315; neighbours 1 V at 1.63 Å, 3 Li at 2.05–2.22 Å
O ×1 at 0.2334 0.0037 0.4831; neighbours 1 V at 1.79 Å, 5 Li at 1.97–2.13 Å
O ×1 at 0.0061 0.0087 0.7734; neighbours 1 V at 1.65 Å, 3 Li at 1.93–2.15 Å
O ×1 at 0.2079 0.4654 0.9973; neighbours 1 V at 1.73 Å, 4 Li at 1.94–2.08 Å
O ×1 at 0.2303 0.2556 0.2440; neighbours 3 V at 1.73–2.31 Å, 2 Li at 2.28–2.40 Å
O ×1 at 0.9859 0.7697 0.0176; neighbours 1 V at 1.69 Å, 3 Li at 1.92–2.08 Å
F ×1 at 0.9974 0.4980 0.2685; neighbours 3 V at 2.02–2.40 Å, 1 Li at 2.17 Å
F ×1 at 0.7563 0.2424 0.7658; neighbours 3 Li at 1.90–1.99 Å, 1 V at 2.09 Å
F ×1 at 0.4874 0.4844 0.7278; neighbours 1 V at 1.87 Å, 3 Li at 1.96–2.06 Å
F ×1 at 0.5191 0.0241 0.2612; neighbours 1 V at 1.84 Å, 2 Li at 1.92–1.96 Å
Volume 67.1 Å³ per formula unit, formation energy -409 kcal/mol